Crystal structures (computed, machine-learned potential, ±0.05 eV/atom)

PtH13C3N3Cl2O
Space group P-1 (No. 2), 46 atoms in the conventional cell
Cell: a = 6.223 Å, b = 6.688 Å, c = 11.443 Å, α = 105.40 °, β = 95.68 °, γ = 98.63 °
H ×2 at 0.4448 0.0487 0.2786
H ×2 at 0.6176 0.2797 0.3155
H ×2 at 0.6926 0.0741 0.3520
H ×2 at 0.8568 0.2129 0.5614
H ×2 at 0.8242 0.4566 0.6181
H ×2 at 0.7401 0.2738 0.6861
H ×2 at 0.3498 0.2415 0.9420
H ×2 at 0.3466 0.4196 0.0878
H ×2 at 0.3083 0.1437 0.0697
H ×2 at 0.7489 0.3037 0.0626
H ×2 at 0.9037 0.1603 0.1395
H ×2 at 0.9925 0.4331 0.1662
H ×2 at 0.0586 0.1798 0.8135
Pt ×2 at 0.4474 0.2503 0.5057
C ×2 at 0.2750 0.2642 0.0256
C ×2 at 0.9129 0.2884 0.0968
C ×2 at 0.9437 0.2040 0.8803
N ×2 at 0.5648 0.1506 0.3439
N ×2 at 0.7524 0.3026 0.6033
N ×2 at 0.0394 0.2492 0.9960
Cl ×2 at 0.3178 0.3655 0.6899
Cl ×2 at 0.1021 0.1923 0.3933
O ×2 at 0.7450 0.1918 0.8478
Volume 224.6 Å³ per formula unit, formation energy -0.406 eV/atom

---

ReH12C2N4S2Cl5O3
Space group P2_1/c (No. 14), 116 atoms in the conventional cell
Cell: a = 13.274 Å, b = 6.946 Å, c = 16.089 Å, β = 100.37 °
Re ×4 at 0.1978 0.2551 0.9773
H ×4 at 0.0779 0.7101 0.8221
H ×4 at 0.1959 0.8310 0.8303
H ×4 at 0.9986 0.5972 0.6895
H ×4 at 0.0713 0.5757 0.6099
H ×4 at 0.5379 0.5984 0.9035
H ×4 at 0.5119 0.8443 0.8872
H ×4 at 0.4296 0.3762 0.8165
H ×4 at 0.3359 0.4673 0.7349
H ×4 at 0.3893 0.1160 0.9478
H ×4 at 0.3587 0.9751 0.0154
H ×4 at 0.0963 0.1595 0.6564
H ×4 at 0.0135 0.0404 0.6001
C ×4 at 0.1426 0.7036 0.7182
C ×4 at 0.4188 0.6656 0.8094
S ×4 at 0.2482 0.7564 0.6681
S ×4 at 0.3513 0.8723 0.7630
N ×4 at 0.1399 0.7506 0.7961
N ×4 at 0.0667 0.6127 0.6700
N ×4 at 0.4949 0.7045 0.8714
N ×4 at 0.3933 0.4911 0.7844
Cl ×4 at 0.2522 0.2346 0.1259
Cl ×4 at 0.1810 0.2366 0.8294
Cl ×4 at 0.1225 0.9449 0.9783
Cl ×4 at 0.3182 0.5002 0.9775
Cl ×4 at 0.5190 0.1619 0.8966
O ×4 at 0.0929 0.3851 0.9812
O ×4 at 0.3308 0.0683 0.9718
O ×4 at 0.0327 0.0915 0.6565
Volume 364.8 Å³ per formula unit, formation energy -0.607 eV/atom

---

ReH22C4N8S4Cl8O3
Space group Cmcm (No. 63), 200 atoms in the conventional cell
Cell: a = 11.244 Å, b = 13.428 Å, c = 16.634 Å
Re ×4 at 0.0000 0.6574 0.2500
H ×16 at 0.1437 0.2668 0.1234
H ×16 at 0.7433 0.8512 0.1713
H ×16 at 0.1036 0.2866 0.9883
H ×16 at 0.6644 0.8865 0.9357
H ×8 at 0.8745 0.9584 0.2500
H ×8 at 0.7449 0.9918 0.2500
H ×8 at 0.0000 0.0839 0.2032
C ×16 at 0.7131 0.8738 0.0533
S ×16 at 0.8138 0.9755 0.0575
N ×16 at 0.7008 0.8259 0.1210
N ×16 at 0.6590 0.8462 0.9869
Cl ×8 at 0.0000 0.7808 0.1495
Cl ×8 at 0.0000 0.5304 0.1509
Cl ×8 at 0.2898 0.1568 0.2500
Cl ×8 at 0.0000 0.1673 0.0825
O ×8 at 0.7934 0.9320 0.2500
O ×4 at 0.0000 0.0404 0.2500
Volume 627.9 Å³ per formula unit, formation energy -0.520 eV/atom

---

ReHCN2SCl3O
Space group Pca2_1 (No. 29), 40 atoms in the conventional cell
Cell: a = 10.888 Å, b = 6.725 Å, c = 10.786 Å
Re ×4 at 0.7850 0.1800 0.3520
H ×4 at 0.7313 0.1650 0.4980
C ×4 at 0.4971 0.3190 0.0635
S ×4 at 0.8789 0.4197 0.5155
N ×4 at 0.3965 0.3188 0.1417
N ×4 at 0.4064 0.1755 0.0638
Cl ×4 at 0.8820 0.9021 0.4243
Cl ×4 at 0.6626 0.9834 0.2349
Cl ×4 at 0.6389 0.4253 0.3449
O ×4 at 0.9036 0.2786 0.2678
Volume 197.4 Å³ per formula unit, formation energy 0.126 eV/atom

---

RhH20C3N9Cl6O
Space group P-1 (No. 2), 80 atoms in the conventional cell
Cell: a = 7.385 Å, b = 8.701 Å, c = 15.569 Å, α = 93.84 °, β = 101.24 °, γ = 113.58 °
H ×2 at 0.7173 0.6807 0.5900
H ×2 at 0.4963 0.7021 0.5905
H ×2 at 0.6975 0.1388 0.5867
H ×2 at 0.4897 0.9610 0.5981
H ×2 at 0.0088 0.9183 0.5875
H ×2 at 0.0010 0.1163 0.5862
H ×2 at 0.9073 0.3107 0.7221
H ×2 at 0.9843 0.2205 0.8100
H ×2 at 0.2510 0.3976 0.9284
H ×2 at 0.3631 0.6152 0.9288
H ×2 at 0.0633 0.5926 0.7188
H ×2 at 0.2435 0.7323 0.8106
H ×2 at 0.7251 0.3301 0.9056
H ×2 at 0.8268 0.5482 0.9090
H ×2 at 0.6773 0.6666 0.8019
H ×2 at 0.4747 0.5310 0.7153
H ×2 at 0.4367 0.1531 0.7943
H ×2 at 0.3256 0.2467 0.7183
H ×2 at 0.5700 0.9665 0.8659
H ×2 at 0.4037 0.9936 0.9033
Rh ×1 at 0.0000 0.0000 0.0000
Rh ×1 at 0.0000 0.5000 0.5000
C ×2 at 0.7407 0.9223 0.5970
C ×2 at 0.1352 0.4790 0.8206
C ×2 at 0.5790 0.4122 0.8067
N ×2 at 0.6498 0.7579 0.6022
N ×2 at 0.6397 0.0186 0.5999
N ×2 at 0.9332 0.9921 0.5922
N ×2 at 0.0107 0.3220 0.7778
N ×2 at 0.2501 0.4999 0.9011
N ×2 at 0.1439 0.6116 0.7818
N ×2 at 0.7154 0.4316 0.8807
N ×2 at 0.5747 0.5473 0.7732
N ×2 at 0.4465 0.2566 0.7652
Cl ×2 at 0.8748 0.9503 0.8453
Cl ×2 at 0.1058 0.7812 0.9886
Cl ×2 at 0.3192 0.1895 0.9852
Cl ×2 at 0.7725 0.4190 0.5920
Cl ×2 at 0.2101 0.3913 0.5825
Cl ×2 at 0.8194 0.2381 0.4065
O ×2 at 0.4356 0.9649 0.8486
Volume 443.8 Å³ per formula unit, formation energy -0.501 eV/atom

---

RhH14C6NClO4
Space group P-1 (No. 2), 108 atoms in the conventional cell
Cell: a = 9.025 Å, b = 10.854 Å, c = 11.694 Å, α = 87.76 °, β = 86.37 °, γ = 67.50 °
H ×2 at 0.9445 0.1932 0.3105
H ×2 at 0.9606 0.7291 0.6028
H ×2 at 0.0987 0.4650 0.1363
H ×2 at 0.6163 0.1788 0.7838
H ×2 at 0.5062 0.9592 0.6895
H ×2 at 0.6655 0.9695 0.2140
H ×2 at 0.6409 0.8791 0.3394
H ×2 at 0.4592 0.6772 0.1323
H ×2 at 0.8940 0.5195 0.2985
H ×2 at 0.8786 0.3458 0.6990
H ×2 at 0.5381 0.3021 0.1773
H ×2 at 0.9449 0.3608 0.8897
H ×2 at 0.8504 0.6922 0.2690
H ×2 at 0.5634 0.3947 0.0530
H ×2 at 0.2796 0.2781 0.0020
H ×2 at 0.8323 0.9874 0.3471
H ×2 at 0.4325 0.1194 0.0160
H ×2 at 0.2985 0.0687 0.4799
H ×2 at 0.2390 0.9315 0.4647
H ×2 at 0.3297 0.6157 0.8221
H ×2 at 0.9057 0.6230 0.4083
H ×2 at 0.5573 0.0998 0.5135
H ×2 at 0.4057 0.2602 0.8084
H ×2 at 0.3189 0.1996 0.1404
H ×2 at 0.3162 0.8644 0.6568
H ×2 at 0.1670 0.4906 0.3242
H ×2 at 0.0240 0.8543 0.5442
H ×2 at 0.7457 0.4721 0.8622
Rh ×2 at 0.0200 0.9540 0.0951
Rh ×2 at 0.5609 0.5637 0.5459
C ×2 at 0.8031 0.8813 0.9683
C ×2 at 0.3134 0.1841 0.0496
C ×2 at 0.7596 0.2088 0.0781
C ×2 at 0.5178 0.2756 0.7944
C ×2 at 0.8725 0.4501 0.8432
C ×2 at 0.3194 0.9665 0.5067
C ×2 at 0.5121 0.3578 0.6874
C ×2 at 0.6206 0.9776 0.3029
C ×2 at 0.0762 0.3955 0.6832
C ×2 at 0.6236 0.3301 0.1233
C ×2 at 0.2146 0.6698 0.5672
C ×2 at 0.9470 0.2299 0.3954
N ×2 at 0.9064 0.4258 0.7193
N ×2 at 0.7110 0.0379 0.3676
Cl ×2 at 0.9309 0.1350 0.6965
Cl ×2 at 0.6816 0.7091 0.6414
O ×2 at 0.7794 0.4278 0.4911
O ×2 at 0.1342 0.1374 0.9350
O ×2 at 0.3362 0.6906 0.5966
O ×2 at 0.4500 0.3306 0.6027
O ×2 at 0.1705 0.8815 0.8492
O ×2 at 0.4312 0.5520 0.3108
O ×2 at 0.8279 0.9513 0.8864
O ×2 at 0.7957 0.2059 0.9719
Volume 264.0 Å³ per formula unit, formation energy -0.520 eV/atom